Crystal structures (computed, ±0.05 eV per atom)

### LaNi2Zn
Space group P6_3/mmc (No. 194), 24 atoms in the conventional cell
Cell: a = 5.295 Å, c = 16.350 Å
La ×2 at 0.6667 0.3333 0.2500; neighbours 6 Zn at 3.06 Å, 12 Ni at 3.31 Å, 2 La at 3.36 Å
La ×4 at 0.6667 0.3333 0.0444; neighbours 9 Ni at 2.98–3.21 Å, 3 Zn at 3.14 Å, 4 La at 3.36–3.38 Å
Zn ×2 at 0.0000 0.0000 0.7500; neighbours 6 Ni at 2.51 Å, 3 La at 3.06 Å
Zn ×2 at 0.6667 0.3333 0.7500; neighbours 6 Ni at 2.51 Å, 3 La at 3.06 Å
Zn ×2 at 0.0000 0.0000 0.5000; neighbours 6 Ni at 2.59 Å, 6 La at 3.14 Å
Ni ×12 at 0.3339 0.1670 0.6280; neighbours 3 Zn at 2.51–2.59 Å, 4 Ni at 2.64 Å, 5 La at 2.98–3.31 Å
Volume 66.2 Å³ per formula unit, formation energy -1.32 eV per formula unit

---

### LaNiZn
Space group P-62m (No. 189), 9 atoms in the conventional cell
Cell: a = 7.240 Å, c = 3.959 Å
La ×3 at 0.0000 0.5843 0.0000; neighbours 5 Ni at 2.94–3.01 Å, 6 Zn at 3.25–3.28 Å, 6 La at 3.77–3.96 Å
Zn ×3 at 0.2290 0.0000 0.5000; neighbours 4 Ni at 2.58–2.87 Å, 2 Zn at 2.87 Å, 6 La at 3.25–3.28 Å
Ni ×1 at 0.0000 0.0000 0.0000; neighbours 6 Zn at 2.58 Å, 3 La at 3.01 Å
Ni ×2 at 0.6667 0.3333 0.5000; neighbours 3 Zn at 2.87 Å, 6 La at 2.94 Å
Volume 59.9 Å³ per formula unit, formation energy -1.08 eV per formula unit
Same arrangement of atoms: LaAuIn, YNiAl, DyCuCd, TbCuIn

---

### LaNiZn4
Space group P-6m2 (No. 187), 6 atoms in the conventional cell
Cell: a = 5.314 Å, c = 4.227 Å
La ×1 at 0.6667 0.3333 0.0000; neighbours 15 Zn at 3.07–3.40 Å, 3 Ni at 3.07 Å, 2 La at 4.23 Å
Zn ×1 at 0.3333 0.6667 0.0000; neighbours 6 Zn at 2.64 Å, 3 Ni at 3.07 Å, 3 La at 3.07 Å
Zn ×3 at 0.6755 0.8378 0.5000; neighbours 6 Zn at 2.59–2.73 Å, 2 Ni at 2.59 Å, 4 La at 3.40 Å
Ni ×1 at 0.0000 0.0000 0.0000; neighbours 9 Zn at 2.59–3.07 Å, 3 La at 3.07 Å
Volume 103.4 Å³ per formula unit, formation energy -2.05 eV per formula unit
Same arrangement of atoms: PrCo4Al, NdCo4Ga

---

### La2O3
Space group P-3m1 (No. 164), 5 atoms in the conventional cell
Cell: a = 3.921 Å, c = 6.097 Å
La ×2 at 0.6667 0.3333 0.7534; neighbours 7 O at 2.36–2.72 Å
O ×2 at 0.6667 0.3333 0.3539; neighbours 4 La at 2.36–2.44 Å
O ×1 at 0.0000 0.0000 0.0000; neighbours 6 La at 2.72 Å
Volume 81.2 Å³ per formula unit, formation energy -18.57 eV per formula unit
Same arrangement of atoms: Be3N2, Pr2O3, Er2O3, Ac2O3

---

### LaO3
Space group C2/m (No. 12), 16 atoms in the conventional cell
Cell: a = 6.933 Å, b = 4.369 Å, c = 7.069 Å, β = 98.90 °
La ×4 at 0.2741 0.5000 0.7547; neighbours 11 O at 2.43–3.09 Å
O ×4 at 0.9260 0.5000 0.5676; neighbours 1 O at 1.51 Å, 4 La at 2.48–2.84 Å
O ×4 at 0.3706 0.5000 0.1965; neighbours 1 O at 1.48 Å, 4 La at 2.43–3.09 Å
O ×4 at 0.8271 0.5000 0.9193; neighbours 1 O at 1.48 Å, 3 La at 2.48–2.51 Å
Volume 52.9 Å³ per formula unit, formation energy -9.34 eV per formula unit

---

### LaO
Space group Fm-3m (No. 225), 8 atoms in the conventional cell
Cell: a = 5.114 Å
La ×4 at 0.5000 0.5000 0.5000; neighbours 6 O at 2.56 Å
O ×4 at 0.0000 0.0000 0.0000; neighbours 6 La at 2.56 Å
Volume 33.4 Å³ per formula unit, formation energy -6.09 eV per formula unit
Same arrangement of atoms: CuTe, BaS, PaO, MnSb

* * *

Crystal structures (±3 kJ/mol per atom)

LaO3
Space group C2/m (No. 12), 16 atoms in the conventional cell
Cell: a = 6.244 Å, b = 4.626 Å, c = 6.924 Å, β = 94.50 °
La ×4 at 0.2428 0.0000 0.7478; neighbours 12 O at 2.43–3.24 Å
O ×4 at 0.5000 0.1616 0.5000; neighbours 1 O at 1.50 Å, 4 La at 2.55–2.70 Å
O ×4 at 0.3493 0.0000 0.1040; neighbours 1 O at 1.47 Å, 4 La at 2.50–2.67 Å
O ×4 at 0.8526 0.0000 0.7990; neighbours 1 O at 1.47 Å, 4 La at 2.43–3.24 Å
Volume 49.8 Å³ per formula unit, formation energy −916 kJ/mol

La4Os6O19
Space group I23 (No. 197), 58 atoms in the conventional cell
Cell: a = 8.998 Å
La ×8 at 0.6608 0.6608 0.3392; neighbours 10 O at 2.51–2.86 Å
Os ×12 at 0.5000 0.3635 0.0000; neighbours 6 O at 1.96–2.00 Å, 1 Os at 2.46 Å
O ×12 at 0.0000 0.3248 0.0000; neighbours 2 Os at 2.00 Å, 2 La at 2.52 Å
O ×2 at 0.0000 0.0000 0.0000; neighbours 4 La at 2.51 Å
O ×24 at 0.7833 0.8419 0.5266; neighbours 2 Os at 1.96–1.97 Å, 2 La at 2.59–2.86 Å
Volume 364.3 Å³ per formula unit, formation energy −5673 kJ/mol
Same arrangement of atoms: Nd4Os6O19, Nd4Re6O19, Ce4Re6O19, Pr4Re6O19